## Relaxed crystal structures (calculated, machine-learned potential, ±3 kJ/mol per atom)

Rb4MgFe4O8
Space group P1 (No. 1), 17 atoms in the conventional cell
Cell: a = 5.861 Å, b = 5.990 Å, c = 8.620 Å, α = 83.43 °, β = 84.17 °, γ = 79.79 °
Rb ×1 at 0.7361 0.2106 0.4489; neighbours 6 O at 2.77–3.30 Å
Rb ×1 at 0.2457 0.2080 0.7238; neighbours 6 O at 2.81–3.74 Å
Rb ×1 at 0.8173 0.7481 0.2502; neighbours 8 O at 2.80–3.64 Å
Rb ×1 at 0.3847 0.7771 0.0357; neighbours 7 O at 2.81–3.67 Å
Mg ×1 at 0.9791 0.7383 0.7963; neighbours 4 O at 1.90–2.02 Å
Fe ×1 at 0.8075 0.2410 0.0124; neighbours 4 O at 1.85–1.91 Å
Fe ×1 at 0.2689 0.2717 0.2543; neighbours 4 O at 1.86–1.88 Å
Fe ×1 at 0.6182 0.6459 0.6784; neighbours 3 O at 1.84–1.95 Å
Fe ×1 at 0.2342 0.7491 0.4853; neighbours 4 O at 1.87–2.18 Å
O ×1 at 0.2764 0.0505 0.4256; neighbours 2 Fe at 1.87 Å, 4 Rb at 2.82–3.64 Å
O ×1 at 0.9854 0.3080 0.1653; neighbours 2 Fe at 1.87 Å, 3 Rb at 2.78–3.64 Å
O ×1 at 0.5215 0.1910 0.1116; neighbours 2 Fe at 1.86 Å, 4 Rb at 2.90–3.46 Å
O ×1 at 0.7859 0.4960 0.8559; neighbours 2 Fe at 1.91–1.95 Å, 1 Mg at 1.99 Å, 2 Rb at 3.04–3.12 Å
O ×1 at 0.3029 0.5435 0.3325; neighbours 2 Fe at 1.87 Å, 5 Rb at 2.81–3.74 Å
O ×1 at 0.3010 0.6651 0.7171; neighbours 2 Fe at 1.84–2.06 Å, 1 Mg at 1.93 Å, 3 Rb at 2.81–3.22 Å
O ×1 at 0.8720 0.7687 0.5787; neighbours 2 Fe at 1.86–2.18 Å, 1 Mg at 2.02 Å, 2 Rb at 2.77–2.90 Å
O ×1 at 0.9466 0.9709 0.9328; neighbours 1 Fe at 1.85 Å, 1 Mg at 1.90 Å, 4 Rb at 2.81–3.67 Å
Volume 294.8 Å³ per formula unit, formation energy -2850 kJ/mol

Rb8MgFe2O8
Space group P-1 (No. 2), 19 atoms in the conventional cell
Cell: a = 6.350 Å, b = 7.094 Å, c = 9.907 Å, α = 69.74 °, β = 82.14 °, γ = 64.86 °
Rb ×2 at 0.9241 0.0605 0.1561; neighbours 6 O at 2.72–3.41 Å
Rb ×2 at 0.7362 0.0185 0.5333; neighbours 4 O at 2.69–2.90 Å
Rb ×2 at 0.7491 0.5622 0.8937; neighbours 5 O at 2.71–3.34 Å
Rb ×2 at 0.7968 0.4372 0.5959; neighbours 5 O at 2.74–3.33 Å
Mg ×1 at 0.5000 0.0000 0.0000; neighbours 4 O at 2.01–2.08 Å
Fe ×2 at 0.6995 0.6512 0.2369; neighbours 4 O at 1.88–1.93 Å
O ×2 at 0.8252 0.7753 0.0596; neighbours 1 Fe at 1.91 Å, 1 Mg at 2.01 Å, 4 Rb at 2.71–2.83 Å
O ×2 at 0.8737 0.3502 0.3278; neighbours 1 Fe at 1.88 Å, 6 Rb at 2.79–3.33 Å
O ×2 at 0.4047 0.7560 0.1441; neighbours 1 Fe at 1.93 Å, 1 Mg at 2.08 Å, 5 Rb at 2.88–3.41 Å
O ×2 at 0.3112 0.1922 0.6401; neighbours 1 Fe at 1.89 Å, 5 Rb at 2.69–2.99 Å
Volume 378.9 Å³ per formula unit, formation energy -2959 kJ/mol